# Crystal structures (calculated, machine-learned potential, ±3 kJ/mol per atom)

Na5Ca3GeP3S3O24
Space group P1 (No. 1), 117 atoms in the conventional cell
Cell: a = 8.683 Å, b = 8.709 Å, c = 22.647 Å, α = 90.05 °, β = 90.21 °, γ = 117.79 °
Na: neighbours 6 to 8 O at 2.16–3.03 Å
Ca: neighbours 6 to 8 O at 2.20–3.13 Å
Ge: neighbours 6 O at 1.80–2.09 Å
P: neighbours 4 O at 1.49–1.62 Å
S: neighbours 4 O at 1.44–1.51 Å
O: neighbours 0 to 1 S at 1.44–1.51 Å, 0 to 2 Ca at 2.20–3.13 Å, 0 to 3 Na at 2.16–3.03 Å, 0 to 1 P at 1.49–1.62 Å, 0 to 1 Ge at 1.80–2.09 Å
Volume 505.0 Å³ per formula unit, formation energy -9155 kJ/mol

Na3CaGe3P5SO24
Space group P1 (No. 1), 111 atoms in the conventional cell
Cell: a = 8.256 Å, b = 8.361 Å, c = 21.783 Å, α = 90.37 °, β = 90.43 °, γ = 119.36 °
Na: neighbours 6 to 8 O at 2.18–3.01 Å
Ca: neighbours 6 O at 2.13–2.38 Å
Ge: neighbours 5 to 6 O at 1.80–2.04 Å
P: neighbours 4 O at 1.46–1.60 Å
S: neighbours 4 O at 1.43–1.52 Å
O: neighbours 0 to 1 P at 1.46–1.60 Å, 0 to 1 Ca at 2.13–2.38 Å, 0 to 2 Na at 2.18–3.01 Å, 0 to 1 S at 1.43–1.52 Å, 0 to 1 Ge at 1.80–2.04 Å
Volume 436.8 Å³ per formula unit, formation energy -8329 kJ/mol

Na6Ca3GeP4S2O24
Space group P1 (No. 1), 120 atoms in the conventional cell
Cell: a = 8.841 Å, b = 8.865 Å, c = 22.052 Å, α = 88.91 °, β = 89.97 °, γ = 60.85 °
Na: neighbours 5 to 9 O at 2.15–3.04 Å
Ca: neighbours 6 to 8 O at 2.18–3.03 Å
Ge: neighbours 6 O at 1.85–2.02 Å
P: neighbours 4 O at 1.49–1.61 Å
S: neighbours 4 O at 1.44–1.51 Å
O: neighbours 0 to 1 S at 1.44–1.51 Å, 0 to 2 Ca at 2.18–3.03 Å, 0 to 3 Na at 2.15–3.04 Å, 0 to 1 P at 1.49–1.61 Å, 0 to 1 Ge at 1.85–2.02 Å
Volume 503.0 Å³ per formula unit, formation energy -9776 kJ/mol

Na5Ca2Ge2P5SO24
Space group P1 (No. 1), 117 atoms in the conventional cell
Cell: a = 8.560 Å, b = 8.702 Å, c = 21.554 Å, α = 87.69 °, β = 87.42 °, γ = 60.78 °
Na: neighbours 6 to 9 O at 2.14–3.04 Å
Ca: neighbours 6 to 8 O at 2.16–3.06 Å
Ge: neighbours 5 to 6 O at 1.79–2.08 Å
P: neighbours 4 O at 1.48–1.62 Å
S: neighbours 4 O at 1.44–1.52 Å
O: neighbours 0 to 1 S at 1.44–1.52 Å, 0 to 2 Ca at 2.16–3.06 Å, 0 to 3 Na at 2.14–3.04 Å, 0 to 1 P at 1.48–1.62 Å, 0 to 1 Ge at 1.79–2.08 Å
Volume 466.5 Å³ per formula unit, formation energy -9293 kJ/mol

Na4CaSiGeP2O12
Space group Cc (No. 9), 252 atoms in the conventional cell
Cell: a = 15.619 Å, b = 8.811 Å, c = 21.137 Å, β = 92.77 °
Na: neighbours 5 to 8 O at 2.17–3.03 Å
Ca: neighbours 7 to 8 O at 2.16–3.03 Å
Si: neighbours 4 O at 1.57–1.72 Å
Ge: neighbours 5 to 6 O at 1.78–2.07 Å
P: neighbours 4 O at 1.48–1.62 Å
O: neighbours 0 to 1 Si at 1.57–1.72 Å, 0 to 2 Ca at 2.16–3.03 Å, 1 to 4 Na at 2.17–3.03 Å, 0 to 1 P at 1.48–1.62 Å, 0 to 1 Ge at 1.78–2.07 Å
Volume 242.1 Å³ per formula unit, formation energy -5231 kJ/mol

Na6CaSi2Ge3P4O24
Space group P1 (No. 1), 120 atoms in the conventional cell
Cell: a = 8.624 Å, b = 8.640 Å, c = 21.254 Å, α = 89.92 °, β = 89.39 °, γ = 60.20 °
Na: neighbours 6 to 9 O at 2.18–3.05 Å
Ca: neighbours 6 to 7 O at 2.12–2.91 Å
Si: neighbours 4 O at 1.56–1.68 Å
Ge: neighbours 6 O at 1.78–2.15 Å
P: neighbours 4 O at 1.48–1.59 Å
O: neighbours 0 to 1 P at 1.48–1.59 Å, 0 to 1 Ca at 2.12–2.91 Å, 0 to 3 Na at 2.18–3.05 Å, 0 to 1 Ge at 1.78–2.15 Å, 0 to 1 Si at 1.56–1.68 Å
Volume 458.1 Å³ per formula unit, formation energy -9661 kJ/mol

Na5CaSiGe3P5O24
Space group P1 (No. 1), 117 atoms in the conventional cell
Cell: a = 8.529 Å, b = 8.552 Å, c = 21.241 Å, α = 89.91 °, β = 89.91 °, γ = 60.27 °
Na: neighbours 6 to 9 O at 2.20–3.05 Å
Ca: neighbours 6 to 8 O at 2.13–3.15 Å
Si: neighbours 4 O at 1.59–1.67 Å
Ge: neighbours 6 O at 1.78–2.05 Å
P: neighbours 4 O at 1.48–1.58 Å
O: neighbours 0 to 1 P at 1.48–1.58 Å, 0 to 1 Ca at 2.13–3.15 Å, 0 to 3 Na at 2.20–3.05 Å, 0 to 1 Ge at 1.78–2.05 Å, 0 to 1 Si at 1.59–1.67 Å
Volume 448.4 Å³ per formula unit, formation energy -9315 kJ/mol

Na6CaSi2Ge3P4O24
Space group P1 (No. 1), 40 atoms in the conventional cell
Cell: a = 8.618 Å, b = 8.646 Å, c = 8.661 Å, α = 90.35 °, β = 119.64 °, γ = 119.77 °
Na ×1 at 0.4873 0.4893 0.9911; neighbours 6 O at 2.36–2.52 Å
Na ×1 at 0.5005 0.9960 0.4997; neighbours 6 O at 2.32–2.42 Å
Na ×1 at 0.3382 0.7423 0.7507; neighbours 8 O at 2.23–2.82 Å
Na ×1 at 0.6308 0.2564 0.2532; neighbours 8 O at 2.24–2.75 Å
Na ×1 at 0.3702 0.6242 0.2323; neighbours 8 O at 2.18–2.91 Å
Na ×1 at 0.6531 0.4106 0.7398; neighbours 8 O at 2.23–2.81 Å
Ca ×1 at 0.2078 0.8553 0.0637; neighbours 6 O at 2.16–2.42 Å
Si ×1 at 0.9999 0.4384 0.7482; neighbours 4 O at 1.59–1.69 Å
Si ×1 at 0.9916 0.5305 0.2600; neighbours 4 O at 1.57–1.65 Å
Ge ×1 at 0.1957 0.3456 0.5556; neighbours 6 O at 1.77–1.98 Å
Ge ×1 at 0.7900 0.1484 0.9397; neighbours 6 O at 1.82–1.99 Å
Ge ×1 at 0.7965 0.6478 0.4423; neighbours 6 O at 1.82–2.02 Å
P ×1 at 0.6893 0.7496 0.7351; neighbours 4 O at 1.49–1.57 Å
P ×1 at 0.2941 0.2683 0.2626; neighbours 4 O at 1.50–1.56 Å
P ×1 at 0.3006 0.0568 0.7539; neighbours 4 O at 1.50–1.56 Å
P ×1 at 0.7381 0.9598 0.2498; neighbours 4 O at 1.51–1.56 Å
O ×1 at 0.1146 0.3544 0.7094; neighbours 1 Si at 1.63 Å, 1 Ge at 1.80 Å, 2 Na at 2.47–2.82 Å
O ×1 at 0.4752 0.0421 0.7568; neighbours 1 P at 1.56 Å, 1 Ge at 1.99 Å, 3 Na at 2.24–2.81 Å
O ×1 at 0.8286 0.5687 0.2711; neighbours 1 Si at 1.64 Å, 1 Ge at 1.82 Å, 2 Na at 2.32–2.43 Å
O ×1 at 0.5910 0.9838 0.2789; neighbours 1 P at 1.51 Å, 3 Na at 2.24–2.61 Å, 1 Ca at 2.42 Å
O ×1 at 0.6809 0.7150 0.5530; neighbours 1 P at 1.56 Å, 1 Ge at 1.94 Å, 1 Na at 2.46 Å
O ×1 at 0.8634 0.7392 0.8923; neighbours 1 P at 1.49 Å, 1 Ca at 2.16 Å, 1 Na at 2.36 Å
O ×1 at 0.3331 0.3601 0.4404; neighbours 1 P at 1.52 Å, 1 Ge at 1.85 Å, 2 Na at 2.50–2.91 Å
O ×1 at 0.0812 0.2261 0.0879; neighbours 1 P at 1.54 Å, 1 Ge at 1.88 Å, 1 Na at 2.82 Å
O ×1 at 0.3382 0.2406 0.7112; neighbours 1 P at 1.54 Å, 1 Ge at 1.91 Å, 2 Na at 2.23–2.50 Å
O ×1 at 0.8207 0.2700 0.7738; neighbours 1 Si at 1.63 Å, 1 Ge at 1.83 Å, 2 Na at 2.23–2.41 Å
O ×1 at 0.6929 0.7648 0.2583; neighbours 1 P at 1.54 Å, 1 Ge at 1.97 Å, 2 Na at 2.30–2.42 Å
O ×1 at 0.1888 0.7077 0.2725; neighbours 1 Si at 1.57 Å, 2 Na at 2.18–2.32 Å, 1 Ca at 2.24 Å
O ×1 at 0.0816 0.8704 0.6004; neighbours 1 P at 1.55 Å, 1 Ge at 1.89 Å, 1 Na at 2.72 Å
O ×1 at 0.1963 0.6256 0.9257; neighbours 1 Si at 1.59 Å, 1 Ca at 2.24 Å, 2 Na at 2.32 Å
O ×1 at 0.9778 0.1056 0.3976; neighbours 1 P at 1.51 Å, 1 Ge at 1.81 Å
O ×1 at 0.8239 0.3419 0.0701; neighbours 1 Si at 1.65 Å, 1 Ge at 1.82 Å, 2 Na at 2.69–2.73 Å
O ×1 at 0.3341 0.0777 0.9415; neighbours 1 P at 1.50 Å, 1 Ca at 2.26 Å, 1 Na at 2.33 Å
O ×1 at 0.8432 0.4906 0.5777; neighbours 1 Si at 1.69 Å, 1 Ge at 1.87 Å, 2 Na at 2.51–2.55 Å
O ×1 at 0.6918 0.9686 0.0531; neighbours 1 P at 1.56 Å, 1 Ge at 1.91 Å, 1 Na at 2.47 Å
O ×1 at 0.0767 0.4622 0.4374; neighbours 1 Si at 1.60 Å, 1 Ge at 1.77 Å, 2 Na at 2.60–2.75 Å
O ×1 at 0.4770 0.5949 0.7179; neighbours 1 P at 1.57 Å, 1 Ge at 1.98 Å, 3 Na at 2.23–2.65 Å
O ×1 at 0.7081 0.9350 0.7643; neighbours 1 P at 1.54 Å, 1 Ge at 1.95 Å, 2 Na at 2.37–2.70 Å
O ×1 at 0.4815 0.4291 0.2537; neighbours 1 P at 1.56 Å, 1 Ge at 2.02 Å, 3 Na at 2.29–2.41 Å
O ×1 at 0.3157 0.1067 0.2772; neighbours 1 P at 1.50 Å, 1 Ca at 2.29 Å, 2 Na at 2.38–2.48 Å
Volume 459.0 Å³ per formula unit, formation energy -9658 kJ/mol